Crystal structures (computed, ±5 kJ/mol per atom)

### Al2FeH18P2O18
Space group P-1 (No. 2), 41 atoms in the conventional cell
Cell: a = 5.214 Å, b = 6.919 Å, c = 10.154 Å, α = 96.80 °, β = 101.51 °, γ = 110.64 °
Al ×1; neighbours 6 O at 1.88–1.92 Å
Al ×1; neighbours 6 O at 1.85–1.97 Å
Fe ×1; neighbours 6 O at 2.10–2.12 Å
P ×2; neighbours 4 O at 1.53 Å
H ×2; neighbours 1 O at 0.97 Å
H ×2; neighbours 1 O at 0.99 Å
H ×2; neighbours 1 O at 0.99 Å
H ×2; neighbours 1 O at 0.96 Å
H ×2; neighbours 1 O at 0.98 Å
H ×2; neighbours 1 O at 0.98 Å
H ×2; neighbours 1 O at 0.98 Å
H ×2; neighbours 1 O at 0.98 Å
H ×2; neighbours 1 O at 0.97 Å
O ×2; neighbours 1 P at 1.53 Å, 1 Al at 1.90 Å
O ×2; neighbours 1 P at 1.53 Å, 1 Al at 1.87 Å
O ×2; neighbours 1 P at 1.53 Å, 1 Fe at 2.10 Å
O ×2; neighbours 1 P at 1.54 Å, 1 Al at 1.92 Å
O ×2; neighbours 1 H at 0.97 Å, 2 Al at 1.85–1.88 Å
O ×2; neighbours 2 H at 0.99 Å, 1 Al at 1.97 Å
O ×2; neighbours 2 H at 0.96 Å, 1 Fe at 2.12 Å
O ×2; neighbours 2 H at 0.98 Å, 1 Fe at 2.10 Å
O ×2; neighbours 2 H at 0.97–0.98 Å
Volume 328.7 Å³ per formula unit, formation energy -6759 kJ/mol

### Al9Fe2HSi4O24
Space group Cm (No. 8), 80 atoms in the conventional cell
Cell: a = 7.811 Å, b = 16.553 Å, c = 5.643 Å, β = 90.62 °
Al ×4; neighbours 6 O at 1.86–1.93 Å
Al ×4; neighbours 6 O at 1.88–1.94 Å
Al ×4; neighbours 6 O at 1.81–2.00 Å
Al ×4; neighbours 6 O at 1.84–1.95 Å
Al ×2; neighbours 6 O at 1.80–1.98 Å
Fe ×2; neighbours 4 O at 1.95–2.08 Å
Fe ×2; neighbours 4 O at 1.88–2.05 Å
Si ×4; neighbours 4 O at 1.63–1.64 Å
Si ×4; neighbours 4 O at 1.62–1.64 Å
H ×2; neighbours 1 O at 0.97 Å
O ×2; neighbours 3 Al at 1.81–1.91 Å, 1 Fe at 2.08 Å
O ×2; neighbours 3 Al at 1.80–1.92 Å, 1 Fe at 1.98 Å
O ×2; neighbours 1 H at 0.97 Å, 2 Al at 1.95 Å, 1 Fe at 2.08 Å
O ×2; neighbours 2 Al at 1.81 Å, 1 Fe at 1.88 Å
O ×4; neighbours 1 Si at 1.63 Å, 2 Al at 1.93 Å
O ×4; neighbours 1 Si at 1.62 Å, 2 Al at 1.91–2.00 Å
O ×4; neighbours 1 Si at 1.63 Å, 2 Al at 1.90–1.94 Å
O ×4; neighbours 1 Si at 1.63 Å, 2 Al at 1.90–1.94 Å
O ×4; neighbours 1 Si at 1.64 Å, 2 Al at 1.89–1.98 Å
O ×4; neighbours 1 Si at 1.64 Å, 2 Al at 1.87–1.95 Å
O ×4; neighbours 1 Si at 1.63 Å, 2 Al at 1.90 Å
O ×4; neighbours 1 Si at 1.64 Å, 2 Al at 1.89 Å
O ×4; neighbours 3 Al at 1.86–1.88 Å, 1 Fe at 1.95 Å
O ×4; neighbours 3 Al at 1.84–1.89 Å, 1 Fe at 2.05 Å
Volume 364.8 Å³ per formula unit, formation energy -12038 kJ/mol

### Al2FeZr6H10
Space group P-62c (No. 190), 38 atoms in the conventional cell
Cell: a = 8.032 Å, c = 7.105 Å
Zr ×6; neighbours 7 H at 2.06–2.18 Å
Zr ×6; neighbours 5 H at 2.04–2.12 Å
Al ×4; neighbours 1 Al at 2.80 Å
Fe ×2; neighbours 5 H at 1.68–1.78 Å
H ×6; neighbours 4 Zr at 2.05–2.18 Å
H ×6; neighbours 4 Zr at 2.04–2.08 Å
H ×6; neighbours 1 Fe at 1.68 Å, 3 Zr at 2.06–2.12 Å
H ×2; neighbours 2 Fe at 1.78 Å, 3 Zr at 2.09 Å
Volume 198.5 Å³ per formula unit, formation energy -828 kJ/mol
Same arrangement of atoms: FeZr6Sn2H10, NiGa2Zr6H10, CoAl2Zr6H10, Ga2FeZr6H10

### HfFeAl
Space group Amm2 (No. 38), 24 atoms in the conventional cell
Cell: a = 8.307 Å, b = 5.107 Å, c = 8.778 Å
Hf ×4; neighbours 5 Fe at 2.89–3.03 Å, 7 Al at 2.96–3.04 Å, 4 Hf at 3.12–3.25 Å
Hf ×4; neighbours 5 Al at 2.89–3.03 Å, 7 Fe at 2.91–3.04 Å, 4 Hf at 2.96–3.12 Å
Al ×4; neighbours 4 Fe at 2.51–2.57 Å, 2 Al at 2.65 Å, 6 Hf at 2.89–3.04 Å
Al ×4; neighbours 2 Fe at 2.49–2.59 Å, 4 Al at 2.50–2.65 Å, 6 Hf at 3.00–3.03 Å
Fe ×2; neighbours 6 Al at 2.49–2.59 Å, 6 Hf at 3.03 Å
Fe ×4; neighbours 4 Fe at 2.44–2.67 Å, 2 Al at 2.51 Å, 6 Hf at 2.89–2.97 Å
Fe ×2; neighbours 4 Fe at 2.45–2.63 Å, 2 Al at 2.52 Å, 6 Hf at 2.92–2.95 Å
Volume 46.6 Å³ per formula unit, formation energy -124 kJ/mol

### HfFe4Al8
Space group I4/mmm (No. 139), 26 atoms in the conventional cell
Cell: a = 8.565 Å, c = 4.963 Å
Hf ×2; neighbours 12 Al at 2.89–3.09 Å, 8 Fe at 3.27 Å
Al ×8; neighbours 4 Fe at 2.59 Å, 5 Al at 2.69–2.80 Å, 1 Hf at 2.89 Å
Al ×8; neighbours 4 Fe at 2.49 Å, 6 Al at 2.62–2.80 Å, 2 Hf at 3.09 Å
Fe ×8; neighbours 2 Fe at 2.48 Å, 8 Al at 2.49–2.59 Å, 2 Hf at 3.27 Å
Volume 182.0 Å³ per formula unit, formation energy -455 kJ/mol
Same arrangement of atoms: NpFe4Al8, TmCu4Al8, HoCu4Al8, LuCr4Al8

### HfFe6Al6
Space group Immm (No. 71), 26 atoms in the conventional cell
Cell: a = 4.938 Å, b = 8.412 Å, c = 8.514 Å
Hf ×2; neighbours 8 Al at 2.82–2.93 Å, 12 Fe at 3.18–3.24 Å
Al ×4; neighbours 6 Fe at 2.57 Å, 3 Al at 2.66–2.81 Å, 1 Hf at 2.93 Å
Al ×4; neighbours 6 Fe at 2.56–2.60 Å, 3 Al at 2.76–3.02 Å, 1 Hf at 2.82 Å
Al ×4; neighbours 6 Fe at 2.50–2.55 Å, 4 Al at 2.81–3.02 Å, 2 Hf at 2.93 Å
Fe ×8; neighbours 4 Fe at 2.46 Å, 6 Al at 2.50–2.57 Å, 2 Hf at 3.24 Å
Fe ×4; neighbours 4 Fe at 2.46 Å, 6 Al at 2.55–2.60 Å, 2 Hf at 3.18 Å
Volume 176.8 Å³ per formula unit, formation energy -420 kJ/mol

### Ho2FeAl3
Space group R-3m (No. 166), 18 atoms in the conventional cell
Cell: a = 5.472 Å, c = 13.060 Å
Ho ×6; neighbours 9 Al at 3.13–3.19 Å, 3 Fe at 3.20 Å, 4 Ho at 3.30–3.33 Å
Al ×9; neighbours 2 Fe at 2.69 Å, 4 Al at 2.74 Å, 6 Ho at 3.13–3.19 Å
Fe ×3; neighbours 6 Al at 2.69 Å, 6 Ho at 3.20 Å
Volume 112.9 Å³ per formula unit, formation energy -264 kJ/mol
Same arrangement of atoms: Zr2NiAl3, Li2Cu3Ge, Zr2VNi3, Hf2AuAl3

### HoFeAl
Space group Amm2 (No. 38), 24 atoms in the conventional cell
Cell: a = 8.688 Å, b = 5.364 Å, c = 9.164 Å
Ho ×4; neighbours 5 Fe at 3.02–3.17 Å, 7 Al at 3.12–3.17 Å, 4 Ho at 3.27–3.39 Å
Ho ×4; neighbours 5 Al at 3.04–3.19 Å, 7 Fe at 3.05–3.19 Å, 4 Ho at 3.08–3.27 Å
Al ×4; neighbours 4 Fe at 2.61–2.72 Å, 2 Al at 2.79 Å, 6 Ho at 3.04–3.16 Å
Al ×4; neighbours 2 Fe at 2.61–2.69 Å, 4 Al at 2.64–2.79 Å, 6 Ho at 3.13–3.19 Å
Fe ×2; neighbours 6 Al at 2.61–2.72 Å, 6 Ho at 3.17–3.19 Å
Fe ×4; neighbours 4 Fe at 2.52–2.84 Å, 2 Al at 2.62 Å, 6 Ho at 3.02–3.09 Å
Fe ×2; neighbours 4 Fe at 2.54–2.77 Å, 2 Al at 2.61 Å, 6 Ho at 3.04–3.09 Å
Volume 53.4 Å³ per formula unit, formation energy -95 kJ/mol

* * *

HoFe4Al8
Space group I4/mmm (No. 139), 26 atoms in the conventional cell
Cell: a = 8.687 Å, c = 5.012 Å
Ho ×2 at 0.0000 0.0000 0.0000
Al ×8 at 0.3404 0.0000 0.0000
Al ×8 at 0.7790 0.0000 0.5000
Fe ×8 at 0.7500 0.7500 0.7500
Volume 189.1 Å³ per formula unit, formation energy -493 kJ/mol
Same arrangement of atoms: NpFe4Al8, NdMn4Al8, HoCu4Al8, SmCr4Al8

---

FeIr2Al
Space group I-4m2 (No. 119), 8 atoms in the conventional cell
Cell: a = 3.694 Å, c = 7.841 Å
Al ×2 at 0.5000 0.5000 0.0000
Fe ×2 at 0.0000 0.5000 0.7500
Ir ×2 at 0.0000 0.0000 0.0000
Ir ×2 at 0.5000 0.0000 0.7500
Volume 53.5 Å³ per formula unit, formation energy -121 kJ/mol
Same arrangement of atoms: MgMnIr2, Mg2CdSn, Mg2InPb, MnTc2Sb